Relaxed crystal structure (computed, from a machine-learned potential, ±3 kJ/mol per atom)

### NaVPO4F
Space group Pna2_1 (No. 33), 64 atoms in the conventional cell
Cell: a = 12.562 Å, b = 6.200 Å, c = 10.514 Å
Na ×4 at 0.8470 0.2915 0.2779; neighbours 2 F at 2.40–2.75 Å, 5 O at 2.48–2.93 Å
Na ×4 at 0.5985 0.2470 0.0862; neighbours 4 O at 2.39–2.86 Å, 1 F at 2.44 Å
V ×4 at 0.8861 0.0208 0.0085; neighbours 4 O at 1.91–2.05 Å, 2 F at 1.98–2.03 Å
V ×4 at 0.7274 0.7652 0.2394; neighbours 4 O at 1.96–1.99 Å, 2 F at 1.97–2.02 Å
P ×4 at 0.9794 0.8266 0.2687; neighbours 4 O at 1.53–1.55 Å
P ×4 at 0.6885 0.0227 0.5006; neighbours 4 O at 1.52–1.54 Å
O ×4 at 0.9681 0.0197 0.1776; neighbours 1 P at 1.54 Å, 1 V at 2.05 Å, 2 Na at 2.39–2.50 Å
O ×4 at 0.9904 0.9204 0.4047; neighbours 1 P at 1.55 Å, 1 V at 1.93 Å, 1 Na at 2.46 Å
O ×4 at 0.8790 0.6864 0.2675; neighbours 1 P at 1.53 Å, 1 V at 1.99 Å, 1 Na at 2.48 Å
O ×4 at 0.0739 0.6829 0.2328; neighbours 1 P at 1.53 Å, 1 V at 1.96 Å
O ×4 at 0.6231 0.8278 0.5435; neighbours 1 P at 1.53 Å, 1 V at 1.94 Å, 2 Na at 2.50–2.86 Å
O ×4 at 0.6133 0.2140 0.4959; neighbours 1 P at 1.52 Å, 1 V at 1.91 Å
O ×4 at 0.7776 0.0533 0.6001; neighbours 1 P at 1.54 Å, 1 V at 1.97 Å, 2 Na at 2.46–2.93 Å
O ×4 at 0.7425 0.9883 0.3716; neighbours 1 P at 1.53 Å, 1 V at 1.97 Å, 1 Na at 2.49 Å
F ×4 at 0.7929 0.0197 0.8565; neighbours 2 V at 1.97 Å, 1 Na at 2.40 Å
F ×4 at 0.7509 0.0064 0.1136; neighbours 2 V at 2.02 Å, 2 Na at 2.44–2.75 Å
Volume 102.4 Å³ per formula unit, formation energy -2097 kJ/mol

* * *

Relaxed crystal structures (±4 kJ/mol per atom)

Na3V2P2O10F
Space group Fmm2 (No. 42), 72 atoms in the conventional cell
Cell: a = 9.034 Å, b = 10.449 Å, c = 8.996 Å
Na ×8 at 0.2685 0.0000 0.9789
Na ×4 at 0.5000 0.0000 0.2371
V ×8 at 0.5000 0.6993 0.0030
P ×8 at 0.7500 0.7500 0.7446
O ×16 at 0.6590 0.8409 0.6475
O ×16 at 0.6508 0.6645 0.8414
O ×8 at 0.5000 0.8547 0.0136
F ×4 at 0.5000 0.5000 0.9886
Volume 212.3 Å³ per formula unit, formation energy -4593 kJ/mol

Na3V2P2O8F3
Space group Cmcm (No. 63), 72 atoms in the conventional cell
Cell: a = 10.704 Å, b = 9.035 Å, c = 8.991 Å
Na ×8 at 0.5000 0.2976 0.4547
Na ×4 at 0.5000 0.0162 0.2500
V ×8 at 0.6844 0.7453 0.2500
P ×8 at 0.7449 0.0000 0.5000
O ×16 at 0.8319 0.0986 0.4080
O ×16 at 0.6601 0.9053 0.4015
F ×8 at 0.3699 0.2373 0.2500
F ×4 at 0.5000 0.7482 0.2500
Volume 217.4 Å³ per formula unit, formation energy -4811 kJ/mol

NaYPO4F
Space group C2/m (No. 12), 32 atoms in the conventional cell
Cell: a = 8.886 Å, b = 6.906 Å, c = 6.439 Å, β = 106.02 °
Na ×4 at 0.5000 0.7953 0.5000
Y ×4 at 0.2829 0.0000 0.8825
P ×4 at 0.1539 0.0000 0.2765
O ×4 at 0.0180 0.0000 0.7256
O ×4 at 0.2587 0.0000 0.5083
O ×8 at 0.1938 0.8243 0.1540
F ×4 at 0.4809 0.0000 0.1905
Volume 95.0 Å³ per formula unit, formation energy -2564 kJ/mol

NaSb2O2F6
Space group P2_1 (No. 4), 44 atoms in the conventional cell
Cell: a = 6.657 Å, b = 9.501 Å, c = 10.613 Å, β = 97.88 °
Na ×2 at 0.4222 0.3993 0.5758
Na ×2 at 0.1838 0.5766 0.8723
Sb ×2 at 0.8654 0.2249 0.7765
Sb ×2 at 0.6350 0.7607 0.7604
Sb ×2 at 0.9516 0.2361 0.4623
Sb ×2 at 0.5705 0.7363 0.0761
O ×2 at 0.0276 0.2158 0.6416
O ×2 at 0.5373 0.6578 0.9124
O ×2 at 0.2000 0.2805 0.4179
O ×2 at 0.2848 0.7460 0.0830
F ×2 at 0.6273 0.2190 0.6549
F ×2 at 0.8995 0.7043 0.8376
F ×2 at 0.1121 0.2173 0.9055
F ×2 at 0.8678 0.0282 0.7941
F ×2 at 0.9108 0.4214 0.7820
F ×2 at 0.5677 0.5837 0.6755
F ×2 at 0.7960 0.2323 0.2965
F ×2 at 0.6409 0.8512 0.2220
F ×2 at 0.7658 0.3807 0.4855
F ×2 at 0.6107 0.5740 0.1754
F ×2 at 0.8644 0.0461 0.4585
F ×2 at 0.6387 0.9087 0.9970
Volume 166.2 Å³ per formula unit, formation energy -2401 kJ/mol

Na9U3Si4O20F2
Space group P2/m (No. 10), 38 atoms in the conventional cell
Cell: a = 5.844 Å, b = 7.384 Å, c = 11.743 Å, β = 95.14 °
Na ×1 at 0.0000 0.5000 0.0000
Na ×2 at 0.7205 0.0000 0.2809
Na ×2 at 0.5000 0.7418 0.0000
Na ×2 at 0.0000 0.2271 0.5000
Na ×2 at 0.5000 0.7754 0.5000
U ×1 at 0.0000 0.0000 0.0000
U ×2 at 0.2889 0.5000 0.7135
Si ×4 at 0.7987 0.7835 0.7634
O ×4 at 0.8266 0.7550 0.9000
O ×4 at 0.0119 0.7047 0.6991
O ×4 at 0.5513 0.7182 0.7042
O ×2 at 0.8131 0.0000 0.7407
O ×2 at 0.7408 0.0000 0.0858
O ×2 at 0.2654 0.5000 0.5543
O ×2 at 0.3168 0.5000 0.8726
F ×2 at 0.7452 0.0000 0.4677
Volume 504.7 Å³ per formula unit, formation energy -10950 kJ/mol

Na2VOF4
Space group C2/c (No. 15), 64 atoms in the conventional cell
Cell: a = 12.584 Å, b = 10.223 Å, c = 6.677 Å, β = 106.74 °
Na ×8 at 0.3973 0.6011 0.8736
Na ×8 at 0.1702 0.4019 0.5334
V ×8 at 0.1358 0.7355 0.5827
O ×8 at 0.9841 0.3319 0.4885
F ×8 at 0.2128 0.4176 0.2269
F ×8 at 0.1509 0.8082 0.8527
F ×8 at 0.9093 0.0938 0.5381
F ×8 at 0.1898 0.6987 0.3412
Volume 102.8 Å³ per formula unit, formation energy -2313 kJ/mol

NaV2O4F
Space group Pmn2_1 (No. 31), 16 atoms in the conventional cell
Cell: a = 3.777 Å, b = 4.729 Å, c = 10.947 Å
Na ×2 at 0.0000 0.1383 0.0004
V ×2 at 0.0000 0.4050 0.6542
V ×2 at 0.5000 0.6121 0.8437
O ×2 at 0.0000 0.5114 0.8217
O ×2 at 0.5000 0.4592 0.6799
O ×2 at 0.0000 0.5349 0.5082
O ×2 at 0.5000 0.9521 0.8602
F ×2 at 0.0000 0.0196 0.6318
Volume 97.7 Å³ per formula unit, formation energy -1958 kJ/mol

Na3WO4F
Space group Pnma (No. 62), 36 atoms in the conventional cell
Cell: a = 5.550 Å, b = 7.491 Å, c = 12.811 Å
Na ×8 at 0.2766 0.9579 0.3197
Na ×4 at 0.7740 0.2500 0.8920
W ×4 at 0.7895 0.2500 0.4157
O ×8 at 0.8127 0.9434 0.8488
O ×4 at 0.1738 0.2500 0.9552
O ×4 at 0.3890 0.7500 0.9207
F ×4 at 0.5050 0.7500 0.2310
Volume 133.2 Å³ per formula unit, formation energy -2115 kJ/mol